## Lowest-energy products of mixtures of solids, 0 K (calculated)

BaS + Ni: no products of lower energy found
BeO + Sn: no products of lower energy found
Ag2Te + PuTe2: no products of lower energy found
BeSe + Ir: no products of lower energy found
3 ThF4 + 4 Dy = 3 Th + 4 DyF3   -109 ± 9 kcal/mol
HgSe + 2 Li = Hg + Li2Se   -88 ± 4 kcal/mol

* * *

## Polymorphs of BaMg6Si (±5 kJ/mol)

A) Cm, 205.7 Å³ per formula unit, energy above the lowest 0.0 kJ/mol
   Ba: 2 Si at 3.40 Å, 16 Mg at 3.55–4.28 Å, 2 Ba at 4.51 Å
   Mg: 7 Mg at 2.93–3.03 Å, 2 Ba at 3.55 Å
   Mg: 2 Si at 2.85 Å, 7 Mg at 2.93–3.39 Å, 3 Ba at 3.87–3.95 Å
   Mg: 1 Si at 2.81 Å, 6 Mg at 3.00–3.36 Å, 4 Ba at 3.87–4.28 Å
   Mg: 2 Si at 2.91 Å, 8 Mg at 3.02–3.44 Å, 2 Ba at 3.77–3.97 Å
   Mg: 1 Si at 2.77 Å, 7 Mg at 3.03–3.39 Å, 3 Ba at 3.63–4.28 Å
   Mg: 1 Si at 2.77 Å, 9 Mg at 2.97–3.44 Å, 2 Ba at 4.03–4.15 Å
   Si: 7 Mg at 2.77–2.91 Å, 2 Ba at 3.40 Å
B) Amm2, 210.6 Å³ per formula unit, energy above the lowest 93.4 kJ/mol
   Ba: 2 Si at 3.35 Å, 14 Mg at 3.43–4.12 Å, 2 Ba at 4.89 Å
   Mg: 1 Si at 2.79 Å, 8 Mg at 2.93–3.46 Å, 2 Ba at 3.70–4.05 Å
   Mg: 2 Si at 2.89 Å, 5 Mg at 2.98–3.23 Å, 2 Ba at 3.43 Å
   Mg: 6 Mg at 3.19–3.46 Å, 4 Ba at 4.12 Å
   Mg: 8 Mg at 3.05–3.23 Å, 2 Ba at 3.43 Å
   Si: 6 Mg at 2.79–2.89 Å, 2 Ba at 3.35 Å

* * *

## Polymorphs of Ba3SiO (±7 meV/atom)

a) Pm-3m, 150.7 Å³ per formula unit, relative energy 40 meV/atom; a = 5.321 Å
   Ba (0.500, 0.000, 0.000): 2 O at 2.66 Å, 4 Si at 3.76 Å
   Si (0.500, 0.500, 0.500): 12 Ba at 3.76 Å
   O (0.000, 0.000, 0.000): 6 Ba at 2.66 Å

b) Pnma, 151.0 Å³ per formula unit, relative energy 0 meV/atom; a = 7.568 Å, b = 10.676 Å, c = 7.477 Å
   Ba (0.486, 0.750, 0.074): 2 O at 2.73 Å, 2 Si at 3.29–3.49 Å
   Ba (0.216, 0.039, 0.215): 2 O at 2.72 Å, 3 Si at 3.31–3.78 Å
   Si (0.968, 0.250, 0.011): 8 Ba at 3.29–3.78 Å
   O (0.500, 0.500, 0.000): 6 Ba at 2.72 Å